# Crystal structures of ErGa6 (computed, ±1.1 kcal/mol)

1) P1, 130.7 Å³ per formula unit, relative energy 12.7 kcal/mol; a = 5.725 Å, b = 5.755 Å, c = 7.985 Å, α = 90.7 °, β = 90.8 °, γ = 96.5 °
   Er: 13 Ga at 2.92–3.60 Å, 3 Er at 3.67–4.32 Å
   Ga: 5 to 8 Ga at 2.55–3.01 Å, 1 to 4 Er at 2.92–3.60 Å

2) P4/nbm, 129.2 Å³ per formula unit, relative energy 0.0 kcal/mol; a = 5.877 Å, c = 7.480 Å
   Er: 16 Ga at 3.02–3.76 Å, 4 Er at 4.16 Å
   Ga: 5 to 6 Ga at 2.40–3.04 Å, 2 to 4 Er at 3.02–3.76 Å

* * *

# Crystal structures of ErGaO3 (±0.8 kcal/mol)

a) P6_3cm, 60.1 Å³ per formula unit, energy above the lowest 1.3 kcal/mol; a = 5.991 Å, c = 11.592 Å
   Er (0.333, 0.667, 0.460): 7 O at 2.24–2.48 Å
   Er (0.000, 0.000, 0.502): 7 O at 2.25–2.35 Å
   Ga (0.666, 0.000, 0.227): 5 O at 1.88–2.02 Å
   O (0.694, 0.000, 0.390): 1 Ga at 1.89 Å, 3 Er at 2.24 Å
   O (0.640, 0.000, 0.066): 1 Ga at 1.88 Å, 3 Er at 2.28 Å
   O (0.000, 0.000, 0.205): 3 Ga at 2.02 Å, 1 Er at 2.35 Å
   O (0.333, 0.667, 0.246): 3 Ga at 2.01 Å, 1 Er at 2.48 Å

b) Pnma, 53.8 Å³ per formula unit, energy above the lowest 0.0 kcal/mol; a = 5.515 Å, b = 7.489 Å, c = 5.212 Å
   Er (0.931, 0.750, 0.519): 9 O at 2.22–3.13 Å
   Ga (0.500, 0.500, 0.500): 6 O at 1.97–2.00 Å
   O (0.696, 0.556, 0.807): 2 Ga at 1.97–2.00 Å, 3 Er at 2.25–2.64 Å
   O (0.037, 0.750, 0.109): 2 Ga at 1.97 Å, 3 Er at 2.22–3.13 Å

c) Pm-3m, 53.6 Å³ per formula unit, energy above the lowest 34.9 kcal/mol; a = 3.769 Å
   Er (0.000, 0.000, 0.000): 12 O at 2.67 Å
   Ga (0.500, 0.500, 0.500): 6 O at 1.88 Å
   O (0.500, 0.500, 0.000): 2 Ga at 1.88 Å, 4 Er at 2.67 Å